Crystal structures (calculated, ±3 kJ/mol per atom)

### FeOF
Space group P2_1/c (No. 14), 12 atoms in the conventional cell
Cell: a = 5.004 Å, b = 4.570 Å, c = 5.597 Å, β = 90.35 °
Fe ×4 at 0.2204 0.5210 0.1627; neighbours 3 O at 1.85–1.93 Å, 3 F at 2.05–2.22 Å
O ×4 at 0.0824 0.7274 0.8884; neighbours 3 Fe at 1.85–1.93 Å
F ×4 at 0.4227 0.2671 0.8776; neighbours 3 Fe at 2.05–2.22 Å
Volume 32.0 Å³ per formula unit, formation energy -602 kJ/mol

### Fe5O2F8
Space group P2_1/c (No. 14), 30 atoms in the conventional cell
Cell: a = 7.803 Å, b = 4.655 Å, c = 10.633 Å, β = 116.93 °
Fe ×4 at 0.1988 0.4687 0.2822; neighbours 1 O at 1.83 Å, 5 F at 1.97–2.04 Å
Fe ×4 at 0.6225 0.5124 0.9094; neighbours 1 O at 1.96 Å, 5 F at 2.08–2.16 Å
Fe ×2 at 0.0000 0.5000 0.5000; neighbours 2 O at 1.96 Å, 4 F at 2.15–2.20 Å
O ×4 at 0.1754 0.2032 0.6209; neighbours 3 Fe at 1.83–1.96 Å
F ×4 at 0.5938 0.2063 0.2220; neighbours 3 Fe at 1.98–2.16 Å
F ×4 at 0.9936 0.2215 0.8152; neighbours 3 Fe at 1.99–2.20 Å
F ×4 at 0.3897 0.1985 0.4156; neighbours 3 Fe at 1.97–2.09 Å
F ×4 at 0.7742 0.1755 0.0404; neighbours 3 Fe at 2.04–2.15 Å
Volume 172.2 Å³ per formula unit, formation energy -3289 kJ/mol

### FeOF
Space group Pm (No. 6), 54 atoms in the conventional cell
Cell: a = 13.826 Å, b = 3.029 Å, c = 13.909 Å, β = 90.16 °
Fe ×1 at 0.9854 0.0000 0.0007; neighbours 3 O at 1.88 Å, 3 F at 2.09–2.11 Å
Fe ×1 at 0.9936 0.0000 0.6614; neighbours 1 O at 1.82 Å, 5 F at 1.97–2.00 Å
Fe ×1 at 0.9871 0.0000 0.3361; neighbours 3 O at 1.87–1.91 Å, 3 F at 2.08–2.10 Å
Fe ×1 at 0.8291 0.5000 0.8525; neighbours 3 O at 1.81–1.90 Å, 3 F at 2.12–2.25 Å
Fe ×1 at 0.8450 0.5000 0.5016; neighbours 3 O at 1.87–1.93 Å, 3 F at 2.05–2.06 Å
Fe ×1 at 0.8464 0.5000 0.1692; neighbours 3 O at 1.90 Å, 3 F at 2.06–2.09 Å
Fe ×1 at 0.6588 0.0000 0.9962; neighbours 5 O at 1.93–1.99 Å, 1 F at 2.15 Å
Fe ×1 at 0.6538 0.0000 0.6703; neighbours 3 O at 1.88 Å, 3 F at 2.07–2.13 Å
Fe ×1 at 0.6522 0.0000 0.3346; neighbours 3 O at 1.86–1.89 Å, 3 F at 2.10–2.13 Å
Fe ×1 at 0.5141 0.5000 0.5027; neighbours 3 O at 1.89 Å, 3 F at 2.09–2.11 Å
Fe ×1 at 0.5122 0.5000 0.8360; neighbours 3 O at 1.86–1.91 Å, 3 F at 2.09–2.13 Å
Fe ×1 at 0.5168 0.5000 0.1646; neighbours 3 O at 1.82–1.90 Å, 3 F at 2.12 Å
Fe ×1 at 0.3201 0.0000 0.0027; neighbours 3 O at 1.89 Å, 3 F at 2.04–2.09 Å
Fe ×1 at 0.3192 0.0000 0.6690; neighbours 3 O at 1.90 Å, 3 F at 2.03–2.11 Å
Fe ×1 at 0.3241 0.0000 0.3310; neighbours 3 O at 1.89–1.90 Å, 3 F at 2.07 Å
Fe ×1 at 0.1800 0.5000 0.8367; neighbours 3 O at 1.87 Å, 3 F at 2.06–2.16 Å
Fe ×1 at 0.1857 0.5000 0.4970; neighbours 3 O at 1.85–1.88 Å, 3 F at 2.10–2.20 Å
Fe ×1 at 0.1792 0.5000 0.1681; neighbours 3 O at 1.89 Å, 3 F at 2.09 Å
O ×1 at 0.9359 0.5000 0.4019; neighbours 3 Fe at 1.87–1.91 Å
O ×1 at 0.9332 0.5000 0.0636; neighbours 3 Fe at 1.89 Å
O ×1 at 0.9020 0.0000 0.8933; neighbours 3 Fe at 1.88–1.90 Å
O ×1 at 0.8999 0.0000 0.5689; neighbours 3 Fe at 1.82–1.93 Å
O ×1 at 0.9007 0.0000 0.2328; neighbours 3 Fe at 1.87–1.91 Å
O ×1 at 0.7294 0.5000 0.9364; neighbours 3 Fe at 1.81–1.99 Å
O ×1 at 0.6029 0.5000 0.7328; neighbours 3 Fe at 1.88–1.91 Å
O ×1 at 0.6026 0.5000 0.3997; neighbours 3 Fe at 1.89 Å
O ×1 at 0.6012 0.5000 0.0641; neighbours 3 Fe at 1.82–1.96 Å
O ×1 at 0.5594 0.0000 0.8984; neighbours 3 Fe at 1.86–1.93 Å
O ×1 at 0.5652 0.0000 0.5663; neighbours 3 Fe at 1.89 Å
O ×1 at 0.5655 0.0000 0.2318; neighbours 3 Fe at 1.86–1.90 Å
O ×1 at 0.2643 0.5000 0.7302; neighbours 3 Fe at 1.89 Å
O ×1 at 0.2716 0.5000 0.3949; neighbours 3 Fe at 1.85–1.90 Å
O ×1 at 0.2660 0.5000 0.0639; neighbours 3 Fe at 1.89 Å
O ×1 at 0.2312 0.0000 0.8976; neighbours 3 Fe at 1.87–1.91 Å
O ×1 at 0.2314 0.0000 0.5638; neighbours 3 Fe at 1.88 Å
O ×1 at 0.2322 0.0000 0.2305; neighbours 3 Fe at 1.89 Å
F ×1 at 0.9362 0.5000 0.7314; neighbours 3 Fe at 1.97–2.25 Å
F ×1 at 0.7725 0.0000 0.7613; neighbours 3 Fe at 2.07–2.12 Å
F ×1 at 0.7685 0.0000 0.4357; neighbours 3 Fe at 2.06–2.13 Å
F ×1 at 0.7670 0.0000 0.1071; neighbours 3 Fe at 2.06–2.15 Å
F ×1 at 0.7352 0.5000 0.2706; neighbours 3 Fe at 2.09 Å
F ×1 at 0.7344 0.5000 0.5991; neighbours 3 Fe at 2.05–2.13 Å
F ×1 at 0.4316 0.0000 0.7636; neighbours 3 Fe at 2.03–2.13 Å
F ×1 at 0.4348 0.0000 0.4325; neighbours 3 Fe at 2.08–2.11 Å
F ×1 at 0.4320 0.0000 0.0990; neighbours 3 Fe at 2.04–2.12 Å
F ×1 at 0.3961 0.5000 0.9317; neighbours 3 Fe at 2.09 Å
F ×1 at 0.3981 0.5000 0.5989; neighbours 3 Fe at 2.09 Å
F ×1 at 0.4012 0.5000 0.2642; neighbours 3 Fe at 2.07–2.12 Å
F ×1 at 0.0946 0.0000 0.7650; neighbours 3 Fe at 2.00–2.16 Å
F ×1 at 0.1012 0.0000 0.4341; neighbours 3 Fe at 2.08–2.10 Å
F ×1 at 0.0984 0.0000 0.1006; neighbours 3 Fe at 2.09 Å
F ×1 at 0.0671 0.5000 0.9330; neighbours 3 Fe at 2.06–2.11 Å
F ×1 at 0.0665 0.5000 0.6018; neighbours 3 Fe at 2.00–2.20 Å
F ×1 at 0.0674 0.5000 0.2690; neighbours 3 Fe at 2.09 Å
Volume 32.4 Å³ per formula unit, formation energy -605 kJ/mol

### FeOF
Space group Pm (No. 6), 18 atoms in the conventional cell
Cell: a = 4.637 Å, b = 3.015 Å, c = 13.909 Å, β = 93.90 °
Fe ×1 at 0.9458 0.0000 0.0011; neighbours 3 O at 1.85–1.90 Å, 3 F at 2.09–2.11 Å
Fe ×1 at 0.9906 0.0000 0.6670; neighbours 2 O at 1.85–1.88 Å, 4 F at 2.01–2.03 Å
Fe ×1 at 0.0243 0.0000 0.3336; neighbours 2 O at 1.84–1.90 Å, 4 F at 2.02 Å
Fe ×1 at 0.4734 0.5000 0.8344; neighbours 4 O at 1.95 Å, 2 F at 2.04–2.13 Å
Fe ×1 at 0.5084 0.5000 0.5003; neighbours 4 O at 1.95–1.97 Å, 2 F at 2.09–2.11 Å
Fe ×1 at 0.5593 0.5000 0.1679; neighbours 3 O at 1.87–1.90 Å, 3 F at 2.08–2.17 Å
O ×1 at 0.8036 0.5000 0.0667; neighbours 3 Fe at 1.87–1.90 Å
O ×1 at 0.7127 0.0000 0.2372; neighbours 3 Fe at 1.90 Å
O ×1 at 0.6833 0.0000 0.8947; neighbours 3 Fe at 1.85–1.95 Å
O ×1 at 0.7026 0.0000 0.5655; neighbours 3 Fe at 1.88–1.95 Å
O ×1 at 0.3139 0.0000 0.4310; neighbours 3 Fe at 1.84–1.97 Å
O ×1 at 0.2776 0.0000 0.7665; neighbours 3 Fe at 1.85–1.97 Å
F ×1 at 0.7852 0.5000 0.7288; neighbours 3 Fe at 2.01–2.13 Å
F ×1 at 0.8228 0.5000 0.3980; neighbours 3 Fe at 2.02–2.11 Å
F ×1 at 0.3054 0.0000 0.1027; neighbours 3 Fe at 2.08–2.11 Å
F ×1 at 0.1932 0.5000 0.6006; neighbours 3 Fe at 2.03–2.09 Å
F ×1 at 0.2089 0.5000 0.2636; neighbours 3 Fe at 2.02–2.17 Å
F ×1 at 0.1890 0.5000 0.9403; neighbours 3 Fe at 2.04–2.09 Å
Volume 32.3 Å³ per formula unit, formation energy -595 kJ/mol